Crystal structure (computed, machine-learned potential, ±0.03 eV per atom)

TlFeI3
Space group Pnma (No. 62), 20 atoms in the conventional cell
Cell: a = 9.906 Å, b = 4.203 Å, c = 15.771 Å
Tl ×4 at 0.5510 0.7500 0.6729; neighbours 8 I at 3.48–3.60 Å
Fe ×4 at 0.6612 0.2500 0.9455; neighbours 6 I at 2.74–2.88 Å
I ×4 at 0.6715 0.2500 0.5059; neighbours 2 Fe at 2.84 Å, 3 Tl at 3.57 Å
I ×4 at 0.7224 0.7500 0.2879; neighbours 1 Fe at 2.74 Å, 4 Tl at 3.48–3.57 Å
I ×4 at 0.4780 0.7500 0.8962; neighbours 3 Fe at 2.85–2.88 Å, 1 Tl at 3.60 Å
Volume 164.1 Å³ per formula unit, formation energy -2.51 eV per formula unit